Mixtures of solids and their lowest-energy products at 0 K (calculated)

Ta3N5 + AcN: no products of lower energy found
HgO + BeO: no products of lower energy found
RhF3 + Bi -> Rh + BiF3   -280 ± 10 kJ/mol
SrI2 + Ta: no products of lower energy found

LaCl3 + Dy: no products of lower energy found

CaSe + Zn: no products of lower energy found

3 EuCl2 + AuCl3 ⟶ Au + 3 EuCl3
Formation energies (kcal/mol): EuCl2 -197.3; AuCl3 -28.9; Au 0.0; EuCl3 -221.9.
ΔE = 1×(0.0) + 3×(-221.9) − 3×(-197.3) − 1×(-28.9) ≈ -45 ± 6 kcal/mol

SnO2 + BeO: no products of lower energy found

PdF4 + YF3: no products of lower energy found

3 SiF4 + 4 Ce ⟶ 3 Si + 4 CeF3
Formation energies (kcal/mol): SiF4 -395.5; Ce 0.0; Si 0.0; CeF3 -408.7.
ΔE = 3×(0.0) + 4×(-408.7) − 3×(-395.5) − 4×(0.0) ≈ -448 ± 9 kcal/mol

3 TcBr4 + 4 Lu ⟶ 3 Tc + 4 LuBr3
Formation energies (kcal/mol): TcBr4 -49.9; Lu 0.0; Tc 0.0; LuBr3 -183.6.
ΔE = 3×(0.0) + 4×(-183.6) − 3×(-49.9) − 4×(0.0) ≈ -585 ± 9 kcal/mol

AsI3 + TiI4: no products of lower energy found

SbBr3 + 3 Cu ⟶ Sb + 3 CuBr
Formation energies (kcal/mol): SbBr3 -60.02; Cu 0.00; Sb 0.00; CuBr -23.47.
ΔE = 1×(0.00) + 3×(-23.47) − 1×(-60.02) − 3×(0.00) ≈ -10 ± 3 kcal/mol

Al2O3 + 3 K2O ⟶ 2 K3AlO3
Formation energies (kcal/mol): Al2O3 -402.70; K2O -83.67; K3AlO3 -365.63.
ΔE = 2×(-365.63) − 1×(-402.70) − 3×(-83.67) ≈ -78 ± 5 kcal/mol

SnO2 + CuO: no products of lower energy found

HF + Xe: no products of lower energy found

MgI2 + Ta: no products of lower energy found
SiI4 + LuI3: no products of lower energy found
HoBr3 + Pd: no products of lower energy found
Zr3N4 + AcN: no products of lower energy found
BaS + Np: no products of lower energy found
BiCl3 + W: no products of lower energy found
ZrCl4 + 4 Rb -> Zr + 4 RbCl   -7.83 ± 0.18 eV
3 PbO + 2 Gd -> 3 Pb + Gd2O3   -12.30 ± 0.16 eV
3 CuO + 2 Ho -> 3 Cu + Ho2O3   -14.74 ± 0.16 eV
WBr4 + InBr3: no products of lower energy found

Cs2S + Tc: no products of lower energy found
Hg2Cl2 + AgCl: no products of lower energy found
Na2S + Rh2S3: no products of lower energy found
P3N5 + In: no products of lower energy found
2 AgI + In ⟶ 2 Ag + InI2   -47 ± 10 kJ/mol
GaI3 + NiI2: no products of lower energy found
WCl6 + FeCl2: no products of lower energy found
Eu2O3 + Tl: no products of lower energy found
UF6 + 2 Ho ⟶ U + 2 HoF3   -1172 ± 17 kJ/mol
FeF2 + Xe: no products of lower energy found

TbN + AcN: no products of lower energy found

Tl2S + 2 K ⟶ 2 Tl + K2S
Formation energies (kJ/mol): Tl2S -84; K 0; Tl 0; K2S -363.
ΔE = 2×(0) + 1×(-363) − 1×(-84) − 2×(0) = -279 ± 16 kJ/mol

CrI3 + TlI3: no products of lower energy found

K2Se + SnSe2 ⟶ K2SnSe3
Formation energies (kJ/mol): K2Se -371; SnSe2 -125; K2SnSe3 -601.
ΔE = 1×(-601) − 1×(-371) − 1×(-125) = -105 ± 17 kJ/mol